Relaxed crystal structure (computed, ±0.04 eV per atom)

MgU2Si2O17
Space group P1 (No. 1), 22 atoms in the conventional cell
Cell: a = 6.699 Å, b = 6.937 Å, c = 7.045 Å, α = 106.52 °, β = 106.43 °, γ = 90.38 °
Mg ×1; neighbours 6 O at 2.05–2.46 Å
U ×1; neighbours 7 O at 1.78–2.53 Å
U ×1; neighbours 7 O at 1.85–2.46 Å
Si ×1; neighbours 4 O at 1.57–1.69 Å
Si ×1; neighbours 4 O at 1.60–1.69 Å
O ×1; neighbours 1 U at 1.86 Å, 1 Mg at 2.05 Å
O ×1; neighbours 1 U at 1.86 Å, 1 Mg at 2.08 Å
O ×1; neighbours 1 U at 1.78 Å
O ×1; neighbours 1 U at 1.85 Å, 1 Mg at 2.11 Å
O ×1; neighbours 1 Si at 1.69 Å, 1 Mg at 2.07 Å
O ×1; neighbours 1 Si at 1.69 Å, 1 Mg at 2.06 Å
O ×1; neighbours 1 Si at 1.57 Å, 1 U at 2.16 Å
O ×1; neighbours 1 Si at 1.60 Å, 1 U at 2.18 Å
O ×1; neighbours 1 Si at 1.61 Å, 2 U at 2.29–2.53 Å
O ×1; neighbours 1 Si at 1.63 Å, 2 U at 2.25–2.44 Å
O ×1; neighbours 1 Si at 1.62 Å, 2 U at 2.32–2.46 Å
O ×1; neighbours 1 Si at 1.62 Å, 2 U at 2.30–2.46 Å
O ×1; neighbours 2 O at 1.43 Å
O ×1; neighbours 2 O at 1.43 Å, 1 Mg at 2.46 Å
O ×1; neighbours 1 O at 1.18 Å
O ×1; neighbours 1 O at 1.18 Å
O ×1; neighbours 2 O at 1.44 Å
Volume 299.7 Å³ per formula unit, formation energy -45.02 eV per formula unit